Relaxed crystal structures (calculated, machine-learned potential, ±0.7 kcal/mol per atom)

CaTbEuNbO6
Space group F-43m (No. 216), 40 atoms in the conventional cell
Cell: a = 8.312 Å
Ca ×4 at 0.2500 0.7500 0.2500; neighbours 12 O at 2.94 Å
Tb ×4 at 0.0000 0.0000 0.0000; neighbours 6 O at 2.19 Å
Eu ×4 at 0.2500 0.7500 0.7500; neighbours 12 O at 2.94 Å
Nb ×4 at 0.5000 0.0000 0.0000; neighbours 6 O at 1.96 Å
O ×24 at 0.7364 0.0000 0.0000; neighbours 1 Nb at 1.96 Å, 1 Tb at 2.19 Å, 2 Ca at 2.94 Å, 2 Eu at 2.94 Å
Volume 143.6 Å³ per formula unit, formation energy -744 kcal/mol

Ge
Space group I4_1/amd (No. 141), 4 atoms in the conventional cell, origin choice 2
Cell: a = 5.102 Å, c = 2.826 Å
Ge ×4 at 0.0000 0.7500 0.6250; neighbours 6 Ge at 2.65–2.83 Å
Volume 18.4 Å³ per formula unit, formation energy 7 kcal/mol